# Relaxed crystal structure (computed, ±0.7 kcal/mol per atom)

NiZr4P6O24
Space group Pc (No. 7), 70 atoms in the conventional cell
Cell: a = 8.855 Å, b = 8.903 Å, c = 15.154 Å, β = 125.29 °
Zr ×2 at 0.6423 0.2236 0.8946; neighbours 6 O at 2.00–2.21 Å
Zr ×2 at 0.3602 0.3044 0.1162; neighbours 6 O at 1.98–2.22 Å
Zr ×2 at 0.8741 0.2220 0.6186; neighbours 6 O at 2.01–2.09 Å
Zr ×2 at 0.1312 0.2689 0.3782; neighbours 6 O at 2.04–2.17 Å
Ni ×2 at 0.4465 0.0453 0.6661; neighbours 4 O at 1.96–2.04 Å
P ×2 at 0.7430 0.8725 0.6484; neighbours 4 O at 1.51–1.56 Å
P ×2 at 0.2516 0.6292 0.3564; neighbours 4 O at 1.52 Å
P ×2 at 0.0406 0.0013 0.0079; neighbours 4 O at 1.51–1.56 Å
P ×2 at 0.9605 0.5001 0.9916; neighbours 4 O at 1.51–1.53 Å
P ×2 at 0.4702 0.8590 0.8517; neighbours 4 O at 1.51–1.57 Å
P ×2 at 0.5320 0.6633 0.1406; neighbours 4 O at 1.50–1.56 Å
O ×2 at 0.8090 0.0338 0.6711; neighbours 1 P at 1.51 Å, 1 Zr at 2.07 Å
O ×2 at 0.2214 0.4592 0.3460; neighbours 1 P at 1.53 Å, 1 Zr at 2.05 Å
O ×2 at 0.8856 0.1147 0.9513; neighbours 1 P at 1.51 Å, 1 Zr at 2.04 Å
O ×2 at 0.1129 0.3854 0.0637; neighbours 1 P at 1.53 Å, 1 Zr at 1.98 Å
O ×2 at 0.8951 0.7638 0.7268; neighbours 1 P at 1.52 Å, 1 Zr at 2.04 Å
O ×2 at 0.0759 0.7144 0.2735; neighbours 1 P at 1.52 Å, 1 Zr at 2.04 Å
O ×2 at 0.6469 0.8310 0.9621; neighbours 1 P at 1.51 Å, 1 Zr at 2.09 Å
O ×2 at 0.3635 0.7484 0.0469; neighbours 1 P at 1.54 Å, 1 Zr at 2.17 Å
O ×2 at 0.2309 0.0844 0.0732; neighbours 1 P at 1.56 Å, 1 Ni at 1.96 Å, 1 Zr at 2.17 Å
O ×2 at 0.7763 0.4176 0.9209; neighbours 1 P at 1.53 Å, 1 Zr at 2.00 Å
O ×2 at 0.4431 0.7429 0.7697; neighbours 1 P at 1.52 Å, 1 Zr at 2.04 Å
O ×2 at 0.5894 0.7701 0.2371; neighbours 1 P at 1.56 Å, 1 Ni at 1.97 Å, 1 Zr at 2.15 Å
O ×2 at 0.6727 0.8258 0.5336; neighbours 1 P at 1.53 Å, 1 Zr at 2.01 Å
O ×2 at 0.3159 0.6771 0.4702; neighbours 1 P at 1.53 Å, 1 Zr at 2.02 Å
O ×2 at 0.4896 0.0157 0.8114; neighbours 1 P at 1.57 Å, 1 Ni at 2.02 Å, 1 Zr at 2.21 Å
O ×2 at 0.4831 0.5093 0.1601; neighbours 1 P at 1.52 Å, 1 Zr at 2.03 Å
O ×2 at 0.3007 0.8604 0.8545; neighbours 1 P at 1.53 Å, 1 Zr at 2.08 Å
O ×2 at 0.6865 0.6499 0.1268; neighbours 1 P at 1.50 Å, 1 Zr at 2.08 Å
O ×2 at 0.0357 0.9107 0.0912; neighbours 1 P at 1.52 Å, 1 Zr at 2.07 Å
O ×2 at 0.0061 0.5830 0.9224; neighbours 1 P at 1.52 Å, 1 Zr at 2.07 Å
O ×2 at 0.5784 0.8632 0.6587; neighbours 1 P at 1.56 Å, 1 Ni at 2.04 Å, 1 Zr at 2.22 Å
O ×2 at 0.4019 0.6690 0.3401; neighbours 1 P at 1.53 Å, 1 Zr at 2.02 Å
O ×2 at 0.0367 0.9029 0.9250; neighbours 1 P at 1.51 Å, 1 Zr at 2.06 Å
O ×2 at 0.9468 0.6059 0.0648; neighbours 1 P at 1.51 Å, 1 Zr at 2.01 Å
Volume 487.5 Å³ per formula unit, formation energy -2376 kcal/mol